Relaxed crystal structures (computed, ±0.7 kcal/mol per atom)

### Na2YTa3Si4S2O24
Space group P1 (No. 1), 108 atoms in the conventional cell
Cell: a = 8.795 Å, b = 8.831 Å, c = 22.634 Å, α = 88.91 °, β = 89.94 °, γ = 60.27 °
Na: neighbours 4 to 6 O at 2.23–2.96 Å
Y: neighbours 6 O at 2.12–2.34 Å
Ta: neighbours 6 O at 1.84–2.34 Å
Si: neighbours 4 O at 1.56–1.70 Å
S: neighbours 4 O at 1.44–1.51 Å
O: neighbours 0 to 1 Si at 1.56–1.70 Å, 0 to 1 Ta at 1.84–2.34 Å, 0 to 1 S at 1.44–1.51 Å, 0 to 1 Y at 2.12–2.34 Å, 0 to 1 Na at 2.23–2.96 Å
Volume 508.7 Å³ per formula unit, formation energy -2289 kcal/mol

---

### Na6Y2Ta2Si5SO24
Space group P1 (No. 1), 120 atoms in the conventional cell
Cell: a = 9.020 Å, b = 9.052 Å, c = 22.403 Å, α = 89.13 °, β = 89.33 °, γ = 60.16 °
Na: neighbours 5 to 8 O at 2.21–3.05 Å
Y: neighbours 6 to 8 O at 2.10–2.88 Å
Ta: neighbours 6 O at 1.85–2.31 Å
Si: neighbours 4 O at 1.58–1.69 Å
S: neighbours 4 O at 1.44–1.49 Å
O: neighbours 0 to 1 Si at 1.58–1.69 Å, 0 to 2 Y at 2.10–2.88 Å, 0 to 3 Na at 2.21–3.05 Å, 0 to 1 Ta at 1.85–2.31 Å, 0 to 1 S at 1.44–1.49 Å
Volume 528.8 Å³ per formula unit, formation energy -2681 kcal/mol

---

### Na10Y7TaSi6S6O48
Space group P1 (No. 1), 234 atoms in the conventional cell
Cell: a = 9.155 Å, b = 15.755 Å, c = 22.778 Å, α = 90.22 °, β = 90.70 °, γ = 90.22 °
Na: neighbours 4 to 9 O at 2.22–3.03 Å
Y: neighbours 6 to 7 O at 2.09–3.19 Å
Ta: neighbours 6 O at 1.83–2.24 Å
Si: neighbours 4 O at 1.59–1.70 Å
S: neighbours 4 O at 1.45–1.50 Å
O: neighbours 0 to 1 Si at 1.59–1.70 Å, 0 to 2 Y at 2.09–3.19 Å, 0 to 3 Na at 2.22–3.03 Å, 0 to 1 S at 1.45–1.50 Å, 0 to 1 Ta at 1.83–2.24 Å
Volume 1095.1 Å³ per formula unit, formation energy -4943 kcal/mol